Relaxed crystal structures (computed, ±0.05 eV/atom)

Tb2In
Space group P6_3/mmc (No. 194), 6 atoms in the conventional cell
Cell: a = 5.343 Å, c = 6.684 Å
Tb ×2 at 0.0000 0.0000 0.5000; neighbours 8 Tb at 3.34–3.51 Å, 6 In at 3.51 Å
Tb ×2 at 0.3333 0.6667 0.7500; neighbours 5 In at 3.08–3.34 Å, 12 Tb at 3.51–4.55 Å
In ×2 at 0.6667 0.3333 0.7500; neighbours 11 Tb at 3.08–3.51 Å
Volume 82.6 Å³ per formula unit, formation energy -0.484 eV/atom

MgCrO4
Space group Cmcm (No. 63), 24 atoms in the conventional cell
Cell: a = 5.483 Å, b = 8.326 Å, c = 6.292 Å
Mg ×4 at 0.0000 0.5000 0.0000; neighbours 6 O at 2.08 Å
Cr ×4 at 0.0000 0.1390 0.7500; neighbours 4 O at 1.61–1.69 Å
O ×8 at 0.2542 0.0242 0.7500; neighbours 1 Cr at 1.69 Å, 2 Mg at 2.08 Å
O ×8 at 0.0000 0.2513 0.9589; neighbours 1 Cr at 1.61 Å, 1 Mg at 2.09 Å
Volume 71.8 Å³ per formula unit, formation energy -2.200 eV/atom

Na7Hf4Si5PO24
Space group P1 (No. 1), 123 atoms in the conventional cell
Cell: a = 9.089 Å, b = 9.089 Å, c = 22.079 Å, α = 89.73 °, β = 89.63 °, γ = 60.01 °
Na: neighbours 6 to 8 O at 2.35–3.05 Å
Hf: neighbours 6 O at 1.96–2.23 Å
Si: neighbours 4 O at 1.61–1.64 Å
P: neighbours 4 O at 1.52–1.54 Å
O: neighbours 0 to 1 Si at 1.61–1.64 Å, 1 Hf at 1.96–2.23 Å, 0 to 3 Na at 2.35–3.05 Å, 0 to 1 P at 1.52–1.54 Å
Volume 526.6 Å³ per formula unit, formation energy -3.116 eV/atom


### B5N2H4
Space group C2/c (No. 15), 88 atoms in the conventional cell
Cell: a = 16.712 Å, b = 6.423 Å, c = 11.157 Å, β = 130.32 °
B ×8 at 0.9323 0.4225 0.1615; neighbours 1 H at 1.19 Å, 5 B at 1.67–1.88 Å
B ×8 at 0.0381 0.6899 0.6663; neighbours 1 H at 1.19 Å, 5 B at 1.67–1.88 Å
B ×8 at 0.9129 0.7680 0.5429; neighbours 1 N at 1.47 Å, 4 B at 1.67 Å
B ×8 at 0.8890 0.1522 0.1598; neighbours 1 H at 1.19 Å, 5 B at 1.67–1.88 Å
B ×8 at 0.9940 0.0410 0.1640; neighbours 1 H at 1.18 Å, 5 B at 1.67–1.87 Å
H ×8 at 0.0779 0.3738 0.1160; neighbours 1 B at 1.19 Å
H ×8 at 0.1948 0.9150 0.8959; neighbours 1 B at 1.19 Å
H ×8 at 0.9969 0.8818 0.1132; neighbours 1 B at 1.18 Å
H ×8 at 0.8846 0.4190 0.6086; neighbours 1 B at 1.19 Å
N ×8 at 0.7838 0.2487 0.7406; neighbours 1 N at 1.10 Å
N ×8 at 0.8394 0.2387 0.8699; neighbours 1 N at 1.10 Å, 1 B at 1.47 Å
Volume 114.1 Å³ per formula unit, formation energy 0.012 eV/atom

---

### GaB3N4
Space group P-43m (No. 215), 8 atoms in the conventional cell
Cell: a = 3.849 Å
Ga ×1 at 0.0000 0.0000 0.0000; neighbours 4 N at 1.81 Å
B ×3 at 0.5000 0.5000 0.0000; neighbours 4 N at 1.62 Å
N ×4 at 0.7279 0.7279 0.2721; neighbours 3 B at 1.62 Å, 1 Ga at 1.81 Å
Volume 57.0 Å³ per formula unit, formation energy -0.814 eV/atom

---

### Nb5Ni4P4
Space group I4/m (No. 87), 26 atoms in the conventional cell
Cell: a = 9.909 Å, c = 3.510 Å
Nb ×8 at 0.6956 0.3698 0.5000; neighbours 5 P at 2.57–2.69 Å, 4 Ni at 2.80–2.88 Å, 8 Nb at 2.92–3.51 Å
Nb ×2 at 0.5000 0.5000 0.0000; neighbours 4 P at 2.62 Å, 10 Nb at 2.92–3.51 Å
Ni ×8 at 0.0849 0.6091 0.0000; neighbours 3 P at 2.21–2.26 Å, 5 Ni at 2.61–2.74 Å, 4 Nb at 2.80–2.88 Å
P ×8 at 0.9435 0.2587 0.5000; neighbours 3 Ni at 2.21–2.26 Å, 6 Nb at 2.57–2.69 Å
Volume 172.3 Å³ per formula unit, formation energy -0.934 eV/atom